Crystal structure (computed, from a machine-learned potential, ±0.03 eV per atom)

### ZrSeO
Space group P2_13 (No. 198), 12 atoms in the conventional cell
Cell: a = 5.800 Å
Zr ×4 at 0.0771 0.0771 0.0771
Se ×4 at 0.1575 0.6575 0.8425
O ×4 at 0.1511 0.8489 0.3489
Volume 48.8 Å³ per formula unit, formation energy −7.92 eV per formula unit